# Crystal structures of K2FeZrP3O12 (computed, machine-learned potential, ±3 kcal/mol)

a) P2_1, 250.9 Å³ per formula unit, energy above the lowest 0.4 kcal/mol; a = 10.018 Å, b = 10.012 Å, c = 20.012 Å, β = 90.1 °
   K: 10 to 14 O at 2.66–3.55 Å
   Zr: 6 O at 2.02–2.10 Å
   Fe: 6 O at 1.96–2.03 Å
   P: 4 O at 1.50–1.56 Å
   O: 1 P at 1.50–1.56 Å, 0 to 1 Fe at 1.96–2.03 Å, 1 to 3 K at 2.66–3.55 Å, 0 to 1 Zr at 2.02–2.10 Å
b) P2_13, 252.7 Å³ per formula unit, energy above the lowest 0.0 kcal/mol; a = 10.036 Å
   K: 12 to 15 O at 2.83–3.51 Å
   Zr: 6 O at 2.05 Å
   Fe: 6 O at 2.00 Å
   P: 4 O at 1.51–1.54 Å
   O: 1 P at 1.51–1.54 Å, 0 to 1 Fe at 2.00 Å, 1 to 3 K at 2.83–3.51 Å, 0 to 1 Zr at 2.05 Å


# Crystal structures of KMg6Zr (±5 kJ/mol)

A) P4/mmm, 205.8 Å³ per formula unit, energy above the lowest 8.3 kJ/mol; a = 6.675 Å, c = 4.620 Å
   K (0.000, 0.000, 0.000): 12 Mg at 3.34–3.47 Å, 2 K at 4.62 Å, 4 Zr at 4.72 Å
   Mg (0.500, 0.000, 0.000): 8 Mg at 3.31 Å, 2 Zr at 3.34 Å, 2 K at 3.34 Å
   Mg (0.725, 0.725, 0.500): 6 Mg at 3.01–3.31 Å, 2 Zr at 3.14 Å, 2 K at 3.47 Å
   Zr (0.500, 0.500, 0.000): 12 Mg at 3.14–3.34 Å, 4 K at 4.72 Å
B) P-6m2, 199.0 Å³ per formula unit, energy above the lowest 0.0 kJ/mol; a = 6.654 Å, c = 5.190 Å
   K (0.667, 0.333, 0.000): 12 Mg at 3.29–3.33 Å, 6 Zr at 4.64 Å
   Mg (0.314, 0.157, 0.500): 8 Mg at 3.14–3.52 Å, 2 K at 3.29 Å, 2 Zr at 3.33 Å
   Mg (0.651, 0.826, 0.000): 8 Mg at 3.17–3.48 Å, 2 Zr at 3.18 Å, 2 K at 3.33 Å
   Zr (0.333, 0.667, 0.500): 12 Mg at 3.18–3.33 Å, 6 K at 4.64 Å